# Mixtures of solids and their lowest-energy products at 0 K (computed, machine-learned potential)

Ce2O3 + CoO = Co + 2 CeO2
Formation energies (kcal/mol): Ce2O3 -433; CoO -56; Co 0; CeO2 -264.
ΔE = 1×(0) + 2×(-264) − 1×(-433) − 1×(-56) = -39 ± 3 kcal/mol

3 PuSe2 + 4 Er = Pu + 4 ErSe + 2 PuSe
Formation energies (kcal/mol): PuSe2 -116.7; Er 0.0; Pu 0.0; ErSe -92.2; PuSe -88.3.
ΔE = 1×(0.0) + 4×(-92.2) + 2×(-88.3) − 3×(-116.7) − 4×(0.0) ≈ -195 ± 11 kcal/mol

Sm2Te3 + 2 Rb = Rb2Te + 2 SmTe
Formation energies (kcal/mol): Sm2Te3 -193.9; Rb 0.0; Rb2Te -81.1; SmTe -87.3.
ΔE = 1×(-81.1) + 2×(-87.3) − 1×(-193.9) − 2×(0.0) ≈ -62 ± 6 kcal/mol

DyI3 + SnI2: no products of lower energy found

---

Ho2S3 + Bi: no products of lower energy found
Tl2Te + 2 Rb -> 2 Tl + Rb2Te   -266 ± 18 kJ/mol
PmBr3 + AsBr3: no products of lower energy found

---

WSe2 + Mo = W + MoSe2   -37 ± 15 kJ/mol
4 Hg2I2 + 3 Nb = 8 Hg + Nb3I8   -226 ± 40 kJ/mol